# Crystal structure (calculated, ±5 kJ/mol per atom)

### Mg6MnSi
Space group Amm2 (No. 38), 16 atoms in the conventional cell
Cell: a = 4.880 Å, b = 6.152 Å, c = 10.576 Å
Mg ×4; neighbours 2 Mn at 2.98–3.14 Å, 2 Si at 3.02 Å, 8 Mg at 3.02–3.12 Å
Mg ×2; neighbours 10 Mg at 3.01–3.06 Å, 2 Mn at 3.08 Å
Mg ×4; neighbours 1 Si at 2.94 Å, 2 Mn at 3.00 Å, 8 Mg at 3.01–3.14 Å
Mg ×2; neighbours 10 Mg at 3.01–3.08 Å, 2 Si at 3.08 Å
Mn ×2; neighbours 2 Si at 2.93 Å, 10 Mg at 2.98–3.14 Å
Si ×2; neighbours 2 Mn at 2.93 Å, 8 Mg at 2.94–3.08 Å
Volume 158.8 Å³ per formula unit, formation energy 65 kJ/mol


# Crystal structures (±0.05 eV/atom)

CeTh2O6
Space group Immm (No. 71), 18 atoms in the conventional cell
Cell: a = 3.898 Å, b = 5.509 Å, c = 11.679 Å
Ce ×2 at 0.0000 0.5000 0.5000
Th ×4 at 0.5000 0.0000 0.3345
O ×8 at 0.0000 0.2529 0.3357
O ×4 at 0.5000 0.7445 0.5000
Volume 125.4 Å³ per formula unit, formation energy -4.100 eV/atom

Na6La4Y4Si3S9O48
Space group P1 (No. 1), 222 atoms in the conventional cell
Cell: a = 9.018 Å, b = 15.491 Å, c = 22.550 Å, α = 91.03 °, β = 90.20 °, γ = 90.26 °
Na: neighbours 4 to 8 O at 2.18–3.05 Å
La: neighbours 7 to 9 O at 2.15–3.35 Å
Y: neighbours 7 to 8 O at 2.03–2.83 Å
Si: neighbours 4 O at 1.59–1.68 Å
S: neighbours 4 O at 1.44–1.50 Å
O: neighbours 0 to 1 Si at 1.59–1.68 Å, 0 to 2 Na at 2.18–3.05 Å, 0 to 2 Y at 2.03–2.83 Å, 0 to 2 La at 2.15–3.35 Å, 0 to 1 S at 1.44–1.50 Å
Volume 1049.9 Å³ per formula unit, formation energy -2.606 eV/atom

V2Cu3Ga8
Space group I-43d (No. 220), 104 atoms in the conventional cell
Cell: a = 11.734 Å
V ×16 at 0.0135 0.0135 0.0135
Ga ×48 at 0.8803 0.1234 0.3823
Ga ×16 at 0.8882 0.1118 0.6118
Cu ×24 at 0.7500 0.7494 0.0000
Volume 201.9 Å³ per formula unit, formation energy -0.242 eV/atom